Crystal structures (computed, machine-learned potential, ±3 kJ/mol per atom)

MgSc2Se4
Space group Pca2_1 (No. 29), 56 atoms in the conventional cell
Cell: a = 12.629 Å, b = 7.461 Å, c = 12.871 Å
Mg ×4 at 0.6054 0.3738 0.3136
Mg ×4 at 0.6293 0.8740 0.6766
Sc ×4 at 0.6055 0.8770 0.3134
Sc ×4 at 0.6313 0.3770 0.6736
Sc ×4 at 0.6318 0.6241 0.0148
Sc ×4 at 0.6314 0.1249 0.0125
Se ×4 at 0.5131 0.8722 0.1246
Se ×4 at 0.5408 0.3711 0.8674
Se ×4 at 0.5141 0.3772 0.1263
Se ×4 at 0.5400 0.8775 0.8670
Se ×4 at 0.7167 0.8745 0.4882
Se ×4 at 0.7170 0.3744 0.4862
Se ×4 at 0.7266 0.1243 0.2183
Se ×4 at 0.7273 0.6257 0.2205
Volume 151.6 Å³ per formula unit, formation energy -1204 kJ/mol

---

MgSc2Se4
Space group Fdd2 (No. 43), 56 atoms in the conventional cell
Cell: a = 12.519 Å, b = 13.186 Å, c = 7.720 Å
Mg ×8 at 0.0000 0.0000 0.0856
Sc ×16 at 0.2349 0.4971 0.1094
Se ×16 at 0.1261 0.0835 0.3496
Se ×16 at 0.8885 0.1637 0.6216
Volume 159.3 Å³ per formula unit, formation energy -1212 kJ/mol

---

Solid-state reactions, energies at 0 K

Sc2Se3 + 2 LuCl3 = 2 ScCl3 + Lu2Se3   -16 ± 9 kcal/mol
3 RbF + LaBr3 = 3 RbBr + LaF3   -79 ± 1.7 kcal/mol
2 KCl + CdS = K2S + CdCl2   65 ± 3 kcal/mol
Al2S3 + 2 LaF3 = 2 AlF3 + La2S3   -34 ± 7 kcal/mol

---

Sc2Se3 + Y2S3 -> Sc2S3 + Y2Se3
Formation energies (kcal/mol): Sc2Se3 -227.1; Y2S3 -280.9; Sc2S3 -255.4; Y2Se3 -253.3.
ΔE = 1×(-255.4) + 1×(-253.3) − 1×(-227.1) − 1×(-280.9) ≈ -1 ± 7 kcal/mol

2 BeI2 + ZrTe2 -> 2 BeTe + ZrI4
Formation energies (kcal/mol): BeI2 -50.2; ZrTe2 -71.0; BeTe -25.8; ZrI4 -119.1.
ΔE = 2×(-25.8) + 1×(-119.1) − 2×(-50.2) − 1×(-71.0) ≈ 1 ± 6 kcal/mol

4 LiF + HfCl4 -> 4 LiCl + HfF4
Formation energies (kcal/mol): LiF -148; HfCl4 -240; LiCl -98; HfF4 -464.
ΔE = 4×(-98) + 1×(-464) − 4×(-148) − 1×(-240) = -24 ± 2 kcal/mol

4 KCl + HfS2 -> 2 K2S + HfCl4
Formation energies (kcal/mol): KCl -104.42; HfS2 -123.11; K2S -86.73; HfCl4 -239.75.
ΔE = 2×(-86.73) + 1×(-239.75) − 4×(-104.42) − 1×(-123.11) ≈ 128 ± 6 kcal/mol

4 Na3N + 3 HfF4 -> 12 NaF + Hf3N4
Formation energies (kcal/mol): Na3N 18.9; HfF4 -463.9; NaF -137.7; Hf3N4 -284.7.
ΔE = 12×(-137.7) + 1×(-284.7) − 4×(18.9) − 3×(-463.9) ≈ -621 ± 20 kcal/mol

Sc2Se3 + 2 YN -> 2 ScN + Y2Se3
Formation energies (kcal/mol): Sc2Se3 -227.1; YN -88.9; ScN -98.5; Y2Se3 -253.3.
ΔE = 2×(-98.5) + 1×(-253.3) − 1×(-227.1) − 2×(-88.9) ≈ -45 ± 7 kcal/mol

2 LiCl + MgI2 -> 2 LiI + MgCl2
Formation energies (kcal/mol): LiCl -98; MgI2 -88; LiI -65; MgCl2 -154.
ΔE = 2×(-65) + 1×(-154) − 2×(-98) − 1×(-88) = 0 ± 1.2 kcal/mol

4 GaCl3 + 3 ZrSe2 -> 2 Ga2Se3 + 3 ZrCl4
Formation energies (kcal/mol): GaCl3 -125; ZrSe2 -105; Ga2Se3 -86; ZrCl4 -236.
ΔE = 2×(-86) + 3×(-236) − 4×(-125) − 3×(-105) = -65 ± 17 kcal/mol

---

Sc2Se3 + Gd2O3 = Sc2O3 + Gd2Se3   -42 ± 7 kcal/mol
4 GdCl3 + 3 HfTe2 = 2 Gd2Te3 + 3 HfCl4   79 ± 17 kcal/mol
3 K2O + 2 LuCl3 = 6 KCl + Lu2O3   -378 ± 7 kcal/mol
3 ZnBr2 + La2O3 = 3 ZnO + 2 LaBr3   -18 ± 5 kcal/mol
3 Na2O + 2 LaI3 = 6 NaI + La2O3   -225 ± 7 kcal/mol
CaI2 + SrTe = CaTe + SrI2   -1 ± 3 kcal/mol

---

2 Sc2Se3 + 3 ZrI4 -> 4 ScI3 + 3 ZrSe2
Formation energies (kJ/mol): Sc2Se3 -950; ZrI4 -498; ScI3 -501; ZrSe2 -440.
ΔE = 4×(-501) + 3×(-440) − 2×(-950) − 3×(-498) = 70 ± 70 kJ/mol

Mg3N2 + Al2Te3 -> 3 MgTe + 2 AlN
Formation energies (kJ/mol): Mg3N2 -437.5; Al2Te3 -272.8; MgTe -207.5; AlN -314.6.
ΔE = 3×(-207.5) + 2×(-314.6) − 1×(-437.5) − 1×(-272.8) ≈ -541 ± 30 kJ/mol

---

Sc2Se3O10 polymorphs (±2 kcal/mol)

A) P2_12_12_1, 219.3 Å³ per formula unit, energy above the lowest 4.1 kcal/mol; a = 6.565 Å, b = 10.833 Å, c = 12.336 Å
   Sc: 7 O at 2.04–2.41 Å
   Se: 3 to 4 O at 1.62–1.71 Å
   O: 1 Se at 1.62–1.71 Å, 1 to 2 Sc at 2.04–2.41 Å

B) P2_1/c, 216.2 Å³ per formula unit, energy above the lowest 0.0 kcal/mol; a = 6.517 Å, b = 10.810 Å, c = 12.667 Å, β = 104.3 °
   Sc: 7 O at 2.04–2.43 Å
   Se: 3 to 4 O at 1.62–1.72 Å
   O: 1 Se at 1.62–1.72 Å, 1 to 2 Sc at 2.04–2.43 Å

---

Lowest-energy products of mixtures of solids, 0 K

Sc2Se3 + Ag: no products of lower energy found
3 CuTe + 2 Tb -> 3 Cu + Tb2Te3   -170 ± 7 kcal/mol
Si3N4 + DyN: no products of lower energy found
3 Re2O7 + 14 Sm -> 6 Re + 7 Sm2O3   -2119 ± 18 kcal/mol
IrF3 + 3 Tl -> Ir + 3 TlF   -104 ± 3 kcal/mol
TmI3 + HgI2: no products of lower energy found

---

Crystal structures (±0.05 eV per atom)

### ScSe3O9
Space group Cc (No. 9), 52 atoms in the conventional cell
Cell: a = 11.996 Å, b = 8.685 Å, c = 8.046 Å, β = 99.47 °
Sc ×4 at 0.9976 0.2516 0.0325; neighbours 6 O at 2.05–2.12 Å
Se ×4 at 0.7665 0.3709 0.7419; neighbours 3 O at 1.63–1.66 Å
Se ×4 at 0.9629 0.1451 0.4401; neighbours 4 O at 1.59–1.73 Å
Se ×4 at 0.1074 0.5958 0.1681; neighbours 3 O at 1.63–1.84 Å
O ×4 at 0.8353 0.2759 0.9072; neighbours 1 Se at 1.66 Å, 1 Sc at 2.05 Å
O ×4 at 0.1558 0.7577 0.6820; neighbours 1 Se at 1.66 Å, 1 Sc at 2.07 Å
O ×4 at 0.7286 0.5414 0.7976; neighbours 1 Se at 1.63 Å
O ×4 at 0.9224 0.1864 0.2424; neighbours 1 Se at 1.63 Å, 1 Sc at 2.12 Å
O ×4 at 0.0176 0.9740 0.4553; neighbours 1 Se at 1.62 Å, 1 Sc at 2.08 Å
O ×4 at 0.8680 0.1724 0.5540; neighbours 1 Se at 1.59 Å
O ×4 at 0.9976 0.4820 0.1092; neighbours 1 Se at 1.65 Å, 1 Sc at 2.09 Å
O ×4 at 0.0738 0.6855 0.3311; neighbours 1 Se at 1.63 Å, 1 Sc at 2.06 Å
O ×4 at 0.0809 0.7414 0.0002; neighbours 2 Se at 1.73–1.84 Å
Volume 206.7 Å³ per formula unit, formation energy -16.89 eV per formula unit

### Pd2In
Space group Pnma (No. 62), 12 atoms in the conventional cell
Cell: a = 5.581 Å, b = 4.180 Å, c = 8.168 Å
In ×4 at 0.3224 0.7500 0.6003; neighbours 10 Pd at 2.68–2.91 Å, 2 In at 3.31 Å
Pd ×4 at 0.4339 0.7500 0.2701; neighbours 5 In at 2.71–2.89 Å, 8 Pd at 2.81–3.35 Å
Pd ×4 at 0.1584 0.2500 0.4286; neighbours 5 In at 2.68–2.91 Å, 8 Pd at 2.84–3.35 Å
Volume 47.6 Å³ per formula unit, formation energy -1.96 eV per formula unit

---

Sc–Se compounds (±0.03 eV per atom of the compound)

compound: ScSe, Sc2Se3
Se per Sc: 1.00, 1.50
formation energy per Sc (eV): -3.59, -4.92
formation energy per Se (eV): -3.59, -3.28

2 ScSe + Se -> Sc2Se3: -2.68 ± 0.19 eV, or -2.68 per Se

---

Lowest-energy products of mixtures of solids, 0 K

Sc2Se3 + 2 Sm ⟶ Sc + ScSe + 2 SmSe   -2.77 ± 0.3 eV
ZnO + Sn: no products of lower energy found
BaS + PtS2: no products of lower energy found
TiBr4 + SnBr4: no products of lower energy found
Er2O3 + 2 RuO2 ⟶ Er2Ru2O7   -0.28 ± 0.18 eV
EuCl2 + BiCl3: no products of lower energy found
BeI2 + PI3: no products of lower energy found
As2Se3 + CdSe: no products of lower energy found
2 TlCl3 + 3 Cu ⟶ 2 CuCl + TlCl + TlCuCl3   -2.92 ± 0.2 eV
Np2O5 + 2 Cs2O ⟶ Cs2NpO3 + Cs2NpO4   -4.53 ± 0.2 eV